Crystal structures (calculated, ±1.2 kcal/mol per atom)

### NaScSiGeS2O12
Space group Cc (No. 9), 216 atoms in the conventional cell
Cell: a = 14.965 Å, b = 8.444 Å, c = 22.314 Å, β = 92.92 °
Na ×4 at 0.0473 0.8537 0.4933
Na ×4 at 0.2001 0.3937 0.8296
Na ×4 at 0.3835 0.0807 0.1729
Sc ×4 at 0.4833 0.4710 0.6378
Sc ×4 at 0.1571 0.4938 0.9760
Sc ×4 at 0.3416 0.0180 0.3144
Si ×4 at 0.0056 0.7586 0.2539
Si ×4 at 0.0085 0.5967 0.5799
Si ×4 at 0.2090 0.1328 0.9166
Ge ×4 at 0.0572 0.0460 0.3488
Ge ×4 at 0.1468 0.4432 0.6855
Ge ×4 at 0.3183 0.9572 0.0273
S ×4 at 0.3466 0.6867 0.2345
S ×4 at 0.1481 0.1969 0.2442
S ×4 at 0.1554 0.1799 0.5836
S ×4 at 0.2815 0.6236 0.5977
S ×4 at 0.3397 0.7029 0.9288
S ×4 at 0.4860 0.1726 0.9073
O ×4 at 0.0436 0.8779 0.3082
O ×4 at 0.3933 0.6043 0.2827
O ×4 at 0.0960 0.2039 0.3017
O ×4 at 0.4859 0.6524 0.6920
O ×4 at 0.0911 0.8655 0.6962
O ×4 at 0.3825 0.3425 0.6760
O ×4 at 0.1498 0.2416 0.6447
O ×4 at 0.0543 0.5163 0.6405
O ×4 at 0.2358 0.4993 0.6332
O ×4 at 0.1580 0.7032 0.0371
O ×4 at 0.2389 0.3765 0.0375
O ×4 at 0.0545 0.4300 0.0182
O ×4 at 0.3369 0.7711 0.9933
O ×4 at 0.2580 0.0804 0.9815
O ×4 at 0.4335 0.1566 0.9582
O ×4 at 0.3127 0.1710 0.3873
O ×4 at 0.4577 0.9261 0.3561
O ×4 at 0.2668 0.8625 0.3592
O ×4 at 0.4292 0.3513 0.4228
O ×4 at 0.4755 0.6525 0.3869
O ×4 at 0.1295 0.0041 0.4093
O ×4 at 0.0838 0.0647 0.5733
O ×4 at 0.4942 0.2822 0.5859
O ×4 at 0.3740 0.5727 0.5913
O ×4 at 0.0876 0.3697 0.7466
O ×4 at 0.1734 0.6373 0.7343
O ×4 at 0.2499 0.3617 0.7342
O ×4 at 0.2727 0.5774 0.9267
O ×4 at 0.1602 0.2997 0.9256
O ×4 at 0.0827 0.6484 0.9183
O ×4 at 0.2446 0.9070 0.0862
O ×4 at 0.2746 0.2243 0.1260
O ×4 at 0.4092 0.9985 0.0742
O ×4 at 0.4182 0.1673 0.2730
O ×4 at 0.3487 0.8611 0.2422
O ×4 at 0.2267 0.1017 0.2575
Volume 234.7 Å³ per formula unit, formation energy -938 kcal/mol

---

### Li5Mn2V3O10
Space group P-1 (No. 2), 20 atoms in the conventional cell
Cell: a = 5.046 Å, b = 5.148 Å, c = 7.711 Å, α = 106.72 °, β = 103.51 °, γ = 100.67 °
Li ×1 at 0.5000 0.5000 0.5000
Li ×2 at 0.2096 0.9241 0.4196
Li ×2 at 0.3788 0.2839 0.7676
Mn ×2 at 0.0934 0.6986 0.6878
V ×1 at 0.0000 0.5000 0.0000
V ×2 at 0.6917 0.8992 0.8925
O ×2 at 0.0508 0.1274 0.8670
O ×2 at 0.3282 0.7223 0.9410
O ×2 at 0.1372 0.2995 0.5369
O ×2 at 0.2335 0.4638 0.2345
O ×2 at 0.4425 0.9022 0.6656
Volume 179.5 Å³ per formula unit, formation energy -1088 kcal/mol

---

### Ge3C
Space group C2 (No. 5), 16 atoms in the conventional cell
Cell: a = 12.375 Å, b = 6.555 Å, c = 3.743 Å, β = 106.57 °
Ge ×4 at 0.4284 0.7855 0.6740
Ge ×4 at 0.3971 0.2531 0.9291
Ge ×4 at 0.1706 0.9683 0.6163
C ×4 at 0.3312 0.9931 0.7641
Volume 72.8 Å³ per formula unit, formation energy 61 kcal/mol

---

### Na8Sc3TaSi4P2O24
Space group P1 (No. 1), 126 atoms in the conventional cell
Cell: a = 9.043 Å, b = 9.045 Å, c = 21.766 Å, α = 89.78 °, β = 89.71 °, γ = 60.01 °
Na: neighbours 6 to 8 O at 2.29–3.04 Å
Sc: neighbours 6 O at 1.96–2.23 Å
Ta: neighbours 6 O at 1.89–2.12 Å
Si: neighbours 4 O at 1.58–1.68 Å
P: neighbours 4 O at 1.52–1.57 Å
O: neighbours 0 to 1 P at 1.52–1.57 Å, 0 to 1 Sc at 1.96–2.23 Å, 0 to 3 Na at 2.29–3.04 Å, 0 to 1 Si at 1.58–1.68 Å, 0 to 1 Ta at 1.89–2.12 Å
Volume 514.0 Å³ per formula unit, formation energy -2904 kcal/mol


Crystal structures (±0.7 kcal/mol per atom)

### K2HgInI6
Space group Fm-3m (No. 225), 40 atoms in the conventional cell
Cell: a = 11.808 Å
K ×8 at 0.7500 0.2500 0.7500; neighbours 12 I at 4.17 Å
In ×4 at 0.5000 0.0000 0.0000; neighbours 6 I at 2.92 Å
Hg ×4 at 0.5000 0.0000 0.5000; neighbours 6 I at 2.98 Å
I ×24 at 0.7473 0.0000 0.0000; neighbours 1 In at 2.92 Å, 1 Hg at 2.98 Å, 4 K at 4.17 Å
Volume 411.6 Å³ per formula unit, formation energy -199 kcal/mol

---

### Ca2TiRuO6
Space group P2_1/c (No. 14), 20 atoms in the conventional cell
Cell: a = 5.355 Å, b = 5.448 Å, c = 9.322 Å, β = 124.99 °
Ca ×4 at 0.7595 0.5464 0.2502; neighbours 10 O at 2.33–3.13 Å
Ti ×2 at 0.0000 0.5000 0.0000; neighbours 6 O at 1.94–1.97 Å
Ru ×2 at 0.5000 0.5000 0.5000; neighbours 6 O at 1.96–1.99 Å
O ×4 at 0.3269 0.4794 0.2468; neighbours 1 Ti at 1.94 Å, 1 Ru at 1.98 Å, 4 Ca at 2.33–3.13 Å
O ×4 at 0.7453 0.2926 0.0411; neighbours 1 Ru at 1.96 Å, 1 Ti at 1.97 Å, 3 Ca at 2.35–2.65 Å
O ×4 at 0.8411 0.7110 0.5429; neighbours 1 Ti at 1.94 Å, 1 Ru at 1.99 Å, 3 Ca at 2.35–2.66 Å
Volume 111.4 Å³ per formula unit, formation energy -627 kcal/mol